Relaxed crystal structure (computed, ±0.03 eV/atom)

### KErP4O12
Space group P2_1/c (No. 14), 72 atoms in the conventional cell
Cell: a = 10.203 Å, b = 8.833 Å, c = 12.613 Å, β = 125.20 °
K ×4; neighbours 11 O at 2.73–3.45 Å
Er ×4; neighbours 8 O at 2.26–2.42 Å
P ×4; neighbours 4 O at 1.48–1.60 Å
P ×4; neighbours 4 O at 1.48–1.60 Å
P ×4; neighbours 4 O at 1.48–1.60 Å
P ×4; neighbours 4 O at 1.48–1.60 Å
O ×4; neighbours 1 P at 1.48 Å, 1 Er at 2.26 Å
O ×4; neighbours 2 P at 1.60 Å
O ×4; neighbours 2 P at 1.60 Å, 1 K at 3.30 Å
O ×4; neighbours 1 P at 1.49 Å, 1 Er at 2.42 Å, 1 K at 2.95 Å
O ×4; neighbours 1 P at 1.48 Å, 1 Er at 2.33 Å, 1 K at 3.45 Å
O ×4; neighbours 1 P at 1.48 Å, 1 Er at 2.32 Å, 1 K at 2.73 Å
O ×4; neighbours 2 P at 1.60 Å, 1 K at 3.15 Å
O ×4; neighbours 1 P at 1.48 Å, 1 Er at 2.34 Å, 2 K at 3.14–3.36 Å
O ×4; neighbours 1 P at 1.48 Å, 1 Er at 2.31 Å, 1 K at 3.09 Å
O ×4; neighbours 2 P at 1.58–1.60 Å, 1 K at 3.42 Å
O ×4; neighbours 1 P at 1.48 Å, 1 Er at 2.36 Å, 1 K at 2.82 Å
O ×4; neighbours 1 P at 1.48 Å, 1 Er at 2.34 Å, 1 K at 2.82 Å
Volume 232.2 Å³ per formula unit, formation energy -2.792 eV/atom